Crystal structures of FeSe (computed, ±7 meV/atom)

A) Pm-3m, 30.3 Å³ per formula unit, energy above the lowest 386 meV/atom; a = 3.118 Å
   Fe (0.000, 0.000, 0.000): 8 Se at 2.70 Å
   Se (0.500, 0.500, 0.500): 8 Fe at 2.70 Å
B) Fm-3m, 36.8 Å³ per formula unit, energy above the lowest 67 meV/atom; a = 5.280 Å
   Fe (0.000, 0.500, 0.500): 6 Se at 2.64 Å
   Se (0.000, 0.500, 0.000): 6 Fe at 2.64 Å
C) P4/nmm, 40.1 Å³ per formula unit, energy above the lowest 0 meV/atom; a = 3.803 Å, c = 5.542 Å; origin choice 2
   Fe (0.750, 0.250, 0.000): 4 Se at 2.41 Å
   Se (0.750, 0.750, 0.268): 4 Fe at 2.41 Å
D) P6_3/mmc, 35.9 Å³ per formula unit, energy above the lowest 13 meV/atom; a = 3.758 Å, c = 5.867 Å
   Fe (0.000, 0.000, 0.500): 6 Se at 2.62 Å
   Se (0.667, 0.333, 0.750): 6 Fe at 2.62 Å
E) P4/nmm, 40.2 Å³ per formula unit, energy above the lowest 0 meV/atom; a = 3.802 Å, c = 5.563 Å; origin choice 2
   Fe (0.250, 0.750, 0.000): 4 Se at 2.41 Å
   Se (0.750, 0.750, 0.733): 4 Fe at 2.41 Å